# Crystal structure (calculated, ±0.03 eV per atom)

### V6O7F5
Space group P1 (No. 1), 18 atoms in the conventional cell
Cell: a = 4.573 Å, b = 5.515 Å, c = 7.605 Å, α = 86.18 °, β = 89.41 °, γ = 89.42 °
V ×1 at 0.5531 0.1697 0.3401; neighbours 3 O at 1.75–1.84 Å, 3 F at 2.05–2.13 Å
V ×1 at 0.4868 0.5010 0.9952; neighbours 4 O at 1.93–2.03 Å, 2 F at 2.03 Å
V ×1 at 0.5172 0.8174 0.6557; neighbours 3 O at 1.85–2.03 Å, 3 F at 2.01–2.05 Å
V ×1 at 0.9766 0.6594 0.3218; neighbours 4 O at 1.90–1.99 Å, 2 F at 2.08 Å
V ×1 at 0.9872 0.3477 0.6811; neighbours 4 O at 1.90–2.03 Å, 2 F at 2.09–2.12 Å
V ×1 at 0.9959 0.9994 0.0074; neighbours 3 O at 1.92–1.98 Å, 3 F at 1.97–2.04 Å
O ×1 at 0.8129 0.6381 0.5577; neighbours 3 V at 1.85–1.97 Å
O ×1 at 0.8035 0.2909 0.9044; neighbours 3 V at 1.90–1.99 Å
O ×1 at 0.7775 0.9665 0.2336; neighbours 3 V at 1.75–1.99 Å
O ×1 at 0.6880 0.4564 0.2322; neighbours 3 V at 1.84–2.03 Å
O ×1 at 0.6951 0.1372 0.5633; neighbours 3 V at 1.82–2.03 Å
O ×1 at 0.3089 0.5394 0.7653; neighbours 3 V at 1.93–1.96 Å
O ×1 at 0.1954 0.7124 0.1020; neighbours 3 V at 1.92–1.97 Å
F ×1 at 0.7093 0.7976 0.8953; neighbours 3 V at 1.97–2.04 Å
F ×1 at 0.2941 0.8728 0.4305; neighbours 3 V at 2.01–2.10 Å
F ×1 at 0.2877 0.2046 0.1117; neighbours 3 V at 1.97–2.13 Å
F ×1 at 0.2125 0.0335 0.7717; neighbours 3 V at 2.04–2.09 Å
F ×1 at 0.1983 0.3560 0.4310; neighbours 3 V at 2.05–2.12 Å
Volume 191.4 Å³ per formula unit, formation energy -49.53 eV per formula unit